G4Br2O in I4/mmm (No. 139): G = Na, K and Rb (computed, from a machine-learned potential, ±0.03 eV per atom)

- Na4Br2O: a 4.470 Å, c 14.810 Å, formation energy −11.72 eV per formula unit
- K4Br2O: a 5.101 Å, c 16.380 Å, formation energy −11.65 eV per formula unit
- Rb4Br2O: a 5.371 Å, c 17.071 Å, formation energy −11.40 eV per formula unit

Z8PO3 in P4/mmm (No. 123): Z = Li, Na and K (±3 kJ/mol per atom)

| compound | a (Å) | c (Å) | volume per formula unit (Å³) | Z–O distance (Å) | energy of formation (kJ/mol) |
| --- | --- | --- | --- | --- | --- |
| Li8PO3 | 5.029 | 4.821 | 121.9 | 2.05 | -1646 |
| Na8PO3 | 5.910 | 5.749 | 200.8 | 2.45 | -1129 |
| K8PO3 | 6.737 | 6.663 | 302.4 | 2.83 | -973 |

KLP2O7 in P2_1/c (No. 14): L = Al, Ga and In (±0.03 eV/atom)

| compound | a (Å) | b (Å) | c (Å) | β (°) | volume per formula unit (Å³) | L–O distance (Å) | formation energy from the elements (eV/atom) |
| --- | --- | --- | --- | --- | --- | --- | --- |
| KAlP2O7 | 7.286 | 9.628 | 8.022 | 107.0 | 134.5 | 1.84 | -2.859 |
| KGaP2O7 | 7.281 | 9.806 | 8.140 | 106.9 | 139.0 | 1.91 | -2.556 |
| KInP2O7 | 7.365 | 10.420 | 8.400 | 106.8 | 154.3 | 2.08 | -2.502 |

KAs4MO6 in P6/mmm (No. 191): M = Cl, Br and I (±0.7 kcal/mol per atom)

KAs4ClO6: a 5.222 Å; c 8.780 Å; formation energy from the elements -422 kcal/mol. KAs4BrO6: a 5.235 Å; c 8.839 Å; formation energy from the elements -415 kcal/mol. KAs4IO6: a 5.259 Å; c 9.036 Å; formation energy from the elements -404 kcal/mol.